# Crystal structures (calculated, ±0.05 eV/atom)

CaPmCd2
Space group Fm-3m (No. 225), 16 atoms in the conventional cell
Cell: a = 7.566 Å
Ca ×4 at 0.0000 0.0000 0.0000; neighbours 8 Cd at 3.28 Å, 6 Pm at 3.78 Å
Pm ×4 at 0.0000 0.0000 0.5000; neighbours 8 Cd at 3.28 Å, 6 Ca at 3.78 Å
Cd ×8 at 0.7500 0.2500 0.7500; neighbours 4 Pm at 3.28 Å, 4 Ca at 3.28 Å
Volume 108.3 Å³ per formula unit, formation energy -0.336 eV/atom
Same arrangement of atoms: YbDyCd2, PmEuPd2, SrMgHg2, Mg2CeY

---

Li2Mn3B3O9
Space group P3_2 (No. 145), 51 atoms in the conventional cell
Cell: a = 8.106 Å, c = 9.250 Å
Li ×3 at 0.6322 0.9558 0.1677; neighbours 4 O at 1.85–2.01 Å
Li ×3 at 0.6291 0.9369 0.4988; neighbours 4 O at 1.88–2.01 Å
Mn ×3 at 0.3370 0.0337 0.3358; neighbours 5 O at 1.99–2.26 Å
Mn ×3 at 0.3504 0.0621 0.0016; neighbours 5 O at 1.91–2.02 Å
Mn ×3 at 0.3385 0.0098 0.6704; neighbours 5 O at 1.97–2.23 Å
B ×3 at 0.3570 0.6708 0.3273; neighbours 3 O at 1.36–1.40 Å
B ×3 at 0.9955 0.0015 0.5008; neighbours 3 O at 1.36–1.39 Å
B ×3 at 0.6563 0.3294 0.8369; neighbours 3 O at 1.37–1.39 Å
O ×3 at 0.5213 0.7912 0.0132; neighbours 1 B at 1.36 Å, 1 Li at 1.85 Å, 1 Mn at 1.97 Å
O ×3 at 0.5072 0.7477 0.6408; neighbours 1 B at 1.37 Å, 1 Li at 1.88 Å, 1 Mn at 1.99 Å
O ×3 at 0.5556 0.7811 0.3286; neighbours 1 B at 1.40 Å, 2 Li at 1.92 Å, 1 Mn at 2.02 Å
O ×3 at 0.9116 0.1140 0.5124; neighbours 1 B at 1.39 Å, 2 Mn at 1.95–2.23 Å, 1 Li at 2.01 Å
O ×3 at 0.9186 0.1069 0.1714; neighbours 1 B at 1.36 Å, 1 Li at 2.01 Å, 2 Mn at 2.12–2.21 Å
O ×3 at 0.9337 0.1253 0.8194; neighbours 1 B at 1.38 Å, 2 Mn at 1.91–2.15 Å
O ×3 at 0.5838 0.4501 0.8385; neighbours 1 B at 1.37 Å, 1 Li at 2.00 Å, 2 Mn at 2.14–2.17 Å
O ×3 at 0.5998 0.4501 0.4860; neighbours 1 B at 1.39 Å, 2 Mn at 1.98–2.26 Å, 1 Li at 2.00 Å
O ×3 at 0.5979 0.4619 0.1863; neighbours 1 B at 1.38 Å, 2 Mn at 1.91–2.21 Å
Volume 175.4 Å³ per formula unit, formation energy -2.393 eV/atom

---

MgCu3NbS4
Space group R3m (No. 160), 27 atoms in the conventional cell
Cell: a = 7.919 Å, c = 9.526 Å
Mg ×3 at 0.0000 0.0000 0.3295; neighbours 3 S at 2.44 Å
Nb ×3 at 0.0000 0.0000 0.0113; neighbours 4 S at 2.36–2.46 Å, 3 Cu at 2.78 Å
Cu ×9 at 0.1599 0.3197 0.8316; neighbours 4 S at 2.32–2.46 Å, 1 Nb at 2.78 Å
S ×9 at 0.3361 0.1681 0.4149; neighbours 1 Nb at 2.36 Å, 3 Cu at 2.38–2.46 Å, 1 Mg at 2.44 Å
S ×3 at 0.0000 0.0000 0.7531; neighbours 3 Cu at 2.32 Å, 1 Nb at 2.46 Å
Volume 172.4 Å³ per formula unit, formation energy -0.532 eV/atom

---

Li4CO4
Space group P2_1 (No. 4), 18 atoms in the conventional cell
Cell: a = 5.094 Å, b = 4.958 Å, c = 5.770 Å, β = 90.73 °
Li ×2 at 0.6064 0.5236 0.9170; neighbours 5 O at 1.90–2.30 Å
Li ×2 at 0.8375 0.0676 0.6887; neighbours 4 O at 1.92–1.99 Å
Li ×2 at 0.9196 0.8413 0.0728; neighbours 5 O at 1.93–2.13 Å
Li ×2 at 0.6649 0.7104 0.4878; neighbours 4 O at 1.82–2.08 Å
C ×2 at 0.8145 0.2502 0.2300; neighbours 4 O at 1.38–1.43 Å
O ×2 at 0.0834 0.1802 0.2498; neighbours 1 C at 1.42 Å, 5 Li at 1.98–2.13 Å
O ×2 at 0.2735 0.6681 0.9951; neighbours 1 C at 1.43 Å, 5 Li at 1.90–2.05 Å
O ×2 at 0.6674 0.1156 0.3934; neighbours 1 C at 1.38 Å, 4 Li at 1.89–2.30 Å
O ×2 at 0.2092 0.0286 0.7603; neighbours 1 C at 1.39 Å, 4 Li at 1.82–2.07 Å
Volume 72.9 Å³ per formula unit, formation energy -2.002 eV/atom

# Crystal structures (±1.2 kcal/mol per atom)

### K2CdH2C8N6O8
Space group P-1 (No. 2), 54 atoms in the conventional cell
Cell: a = 7.949 Å, b = 9.146 Å, c = 10.080 Å, α = 95.34 °, β = 97.54 °, γ = 100.20 °
K ×2 at 0.0660 0.9303 0.1888; neighbours 6 O at 2.60–2.93 Å, 2 N at 3.00–3.49 Å
K ×2 at 0.3330 0.3731 0.5999; neighbours 6 O at 2.68–3.03 Å, 1 N at 2.90 Å
Cd ×2 at 0.4628 0.2462 0.0296; neighbours 4 N at 2.26–2.49 Å, 2 O at 2.29–2.35 Å
H ×2 at 0.0644 0.6595 0.7542; neighbours 1 O at 1.02 Å
H ×2 at 0.6796 0.2130 0.5452; neighbours 1 O at 1.02 Å
C ×2 at 0.5679 0.2784 0.3437; neighbours 2 O at 1.25 Å, 1 C at 1.49 Å
C ×2 at 0.1078 0.2487 0.1123; neighbours 2 O at 1.25 Å, 1 C at 1.48 Å
C ×2 at 0.1695 0.4101 0.1059; neighbours 1 N at 1.34 Å, 2 C at 1.39–1.48 Å
C ×2 at 0.5969 0.1268 0.2983; neighbours 1 N at 1.34 Å, 2 C at 1.39–1.49 Å
C ×2 at 0.1138 0.5374 0.1562; neighbours 1 N at 1.35 Å, 2 C at 1.39–1.48 Å
C ×2 at 0.0215 0.4445 0.7598; neighbours 2 O at 1.22–1.31 Å, 1 C at 1.48 Å
C ×2 at 0.6594 0.0165 0.3656; neighbours 1 N at 1.35 Å, 2 C at 1.39–1.47 Å
C ×2 at 0.7232 0.0114 0.5088; neighbours 2 O at 1.22–1.31 Å, 1 C at 1.47 Å
N ×2 at 0.3501 0.1028 0.7261; neighbours 1 N at 1.32 Å, 1 C at 1.35 Å, 2 K at 2.90–3.49 Å
N ×2 at 0.2999 0.4551 0.0384; neighbours 1 N at 1.33 Å, 1 C at 1.34 Å, 1 Cd at 2.49 Å
N ×2 at 0.2113 0.6568 0.1167; neighbours 1 N at 1.33 Å, 1 C at 1.35 Å, 1 K at 3.00 Å
N ×2 at 0.3225 0.6039 0.0472; neighbours 2 N at 1.33 Å, 1 Cd at 2.26 Å
N ×2 at 0.4139 0.0670 0.8436; neighbours 2 N at 1.32 Å, 1 Cd at 2.32 Å
N ×2 at 0.5533 0.0712 0.1680; neighbours 1 N at 1.33 Å, 1 C at 1.34 Å, 1 Cd at 2.36 Å
O ×2 at 0.9860 0.2094 0.1767; neighbours 1 C at 1.25 Å, 1 K at 2.75 Å
O ×2 at 0.2280 0.0976 0.4499; neighbours 1 C at 1.22 Å, 2 K at 2.75–2.93 Å
O ×2 at 0.0979 0.5641 0.7127; neighbours 1 H at 1.02 Å, 1 C at 1.31 Å, 1 K at 3.03 Å
O ×2 at 0.6053 0.3259 0.4679; neighbours 1 C at 1.26 Å, 2 K at 2.76–2.87 Å
O ×2 at 0.1804 0.1576 0.0494; neighbours 1 C at 1.26 Å, 1 Cd at 2.29 Å, 2 K at 2.71–2.85 Å
O ×2 at 0.0606 0.3236 0.7321; neighbours 1 C at 1.22 Å, 2 K at 2.60–2.68 Å
O ×2 at 0.7237 0.1304 0.5928; neighbours 1 H at 1.02 Å, 1 C at 1.31 Å, 1 K at 2.75 Å
O ×2 at 0.5069 0.3511 0.2561; neighbours 1 C at 1.25 Å, 1 Cd at 2.35 Å, 1 K at 2.79 Å
Volume 355.0 Å³ per formula unit, formation energy -457 kcal/mol

---

### K2RuHCl5
Space group Pnma (No. 62), 36 atoms in the conventional cell
Cell: a = 13.057 Å, b = 9.089 Å, c = 7.173 Å
K ×8 at 0.1501 0.4986 0.8483; neighbours 10 Cl at 3.14–3.93 Å
H ×4 at 0.4949 0.7500 0.9260; neighbours 1 Ru at 1.58 Å
Ru ×4 at 0.3964 0.7500 0.7988; neighbours 1 H at 1.58 Å, 5 Cl at 2.28–2.55 Å
Cl ×4 at 0.2374 0.7500 0.5921; neighbours 1 Ru at 2.55 Å, 4 K at 3.15–3.21 Å
Cl ×8 at 0.4075 0.5001 0.8111; neighbours 1 Ru at 2.28 Å, 4 K at 3.37–3.93 Å
Cl ×4 at 0.2903 0.7500 0.0644; neighbours 1 Ru at 2.36 Å, 4 K at 3.14–3.31 Å
Cl ×4 at 0.4988 0.7500 0.5291; neighbours 1 Ru at 2.35 Å, 4 K at 3.15–3.25 Å
Volume 212.8 Å³ per formula unit, formation energy -256 kcal/mol

---

### Mg4Si3
Space group P-1 (No. 2), 14 atoms in the conventional cell
Cell: a = 4.563 Å, b = 7.736 Å, c = 8.050 Å, α = 90.70 °, β = 91.76 °, γ = 90.36 °
Mg ×2 at 0.5269 0.8026 0.9456; neighbours 4 Si at 2.72–2.83 Å, 5 Mg at 2.99–3.18 Å
Mg ×2 at 0.5032 0.5172 0.6922; neighbours 4 Si at 2.69–2.89 Å, 5 Mg at 2.99–3.34 Å
Mg ×2 at 0.8871 0.8668 0.6334; neighbours 5 Si at 2.63–2.97 Å, 4 Mg at 3.09–3.28 Å
Mg ×2 at 0.0390 0.7463 0.1998; neighbours 5 Si at 2.63–2.87 Å, 5 Mg at 3.04–3.34 Å
Si ×2 at 0.3627 0.7730 0.4807; neighbours 1 Si at 2.36 Å, 5 Mg at 2.63–2.75 Å
Si ×2 at 0.0306 0.6025 0.8833; neighbours 1 Si at 2.49 Å, 7 Mg at 2.76–2.95 Å
Si ×2 at 0.5763 0.9331 0.2675; neighbours 1 Si at 2.36 Å, 6 Mg at 2.63–2.97 Å
Volume 142.0 Å³ per formula unit, formation energy 4 kcal/mol

---

### KAuH2C4N4O
Space group P2_12_12_1 (No. 19), 52 atoms in the conventional cell
Cell: a = 6.566 Å, b = 6.989 Å, c = 17.393 Å
K ×4 at 0.7360 0.9597 0.4822; neighbours 2 O at 2.77–2.85 Å, 6 N at 2.86–3.41 Å
H ×4 at 0.3184 0.1914 0.4315; neighbours 1 O at 0.97 Å
H ×4 at 0.2707 0.0862 0.5066; neighbours 1 O at 0.96 Å
Au ×4 at 0.2412 0.9270 0.2388; neighbours 4 C at 1.99 Å
C ×4 at 0.3530 0.0266 0.1401; neighbours 1 N at 1.16 Å, 1 Au at 1.99 Å
C ×4 at 0.9845 0.8541 0.1849; neighbours 1 N at 1.16 Å, 1 Au at 1.99 Å
C ×4 at 0.1315 0.8333 0.3388; neighbours 1 N at 1.16 Å, 1 Au at 1.99 Å
C ×4 at 0.4989 0.9970 0.2921; neighbours 1 N at 1.16 Å, 1 Au at 1.99 Å
N ×4 at 0.4173 0.0837 0.0824; neighbours 1 C at 1.16 Å, 2 K at 2.88–3.03 Å
N ×4 at 0.8399 0.8064 0.1518; neighbours 1 C at 1.16 Å, 1 K at 3.41 Å
N ×4 at 0.0715 0.7823 0.3980; neighbours 1 C at 1.16 Å, 2 K at 2.89–2.92 Å
N ×4 at 0.6467 0.0384 0.3246; neighbours 1 C at 1.16 Å, 1 K at 2.86 Å
O ×4 at 0.3737 0.1635 0.4821; neighbours 2 H at 0.96 Å, 2 K at 2.77–2.85 Å
Volume 199.5 Å³ per formula unit, formation energy -18 kcal/mol

---

### MgLuMoS4
Space group Imma (No. 74), 28 atoms in the conventional cell
Cell: a = 7.469 Å, b = 7.600 Å, c = 10.580 Å
Lu ×4 at 0.5000 0.5000 0.0000; neighbours 6 S at 2.63–2.66 Å
Mg ×4 at 0.0000 0.2500 0.1246; neighbours 4 S at 2.40–2.47 Å
Mo ×4 at 0.7500 0.2500 0.7500; neighbours 6 S at 2.51–2.53 Å
S ×8 at 0.0000 0.5247 0.2488; neighbours 1 Mg at 2.47 Å, 2 Mo at 2.53 Å, 1 Lu at 2.66 Å
S ×8 at 0.7436 0.7500 0.0128; neighbours 1 Mg at 2.40 Å, 1 Mo at 2.51 Å, 2 Lu at 2.63 Å
Volume 150.1 Å³ per formula unit, formation energy -236 kcal/mol

---

### RbLaTiNbO6F
Space group Pmm2 (No. 25), 11 atoms in the conventional cell
Cell: a = 3.824 Å, b = 3.853 Å, c = 11.003 Å
Rb ×1 at 0.0000 0.0000 0.5110; neighbours 8 O at 3.06–3.14 Å
La ×1 at 0.0000 0.0000 0.9998; neighbours 10 O at 2.63–2.71 Å, 2 F at 2.70 Å
Ti ×1 at 0.5000 0.5000 0.7915; neighbours 4 O at 1.68–2.26 Å, 2 F at 1.96 Å
Nb ×1 at 0.5000 0.5000 0.2067; neighbours 6 O at 1.77–2.31 Å
O ×1 at 0.5000 0.5000 0.6387; neighbours 1 Ti at 1.68 Å, 4 Rb at 3.06 Å
O ×1 at 0.5000 0.5000 0.3672; neighbours 1 Nb at 1.77 Å, 4 Rb at 3.14 Å
O ×1 at 0.0000 0.5000 0.8315; neighbours 2 Ti at 1.96 Å, 2 La at 2.67 Å
O ×1 at 0.0000 0.5000 0.1665; neighbours 2 Nb at 1.96 Å, 2 La at 2.66 Å
O ×1 at 0.5000 0.0000 0.1642; neighbours 2 Nb at 1.98 Å, 2 La at 2.63 Å
O ×1 at 0.5000 0.5000 0.9968; neighbours 1 Ti at 2.26 Å, 1 Nb at 2.31 Å, 4 La at 2.71 Å
F ×1 at 0.5000 0.0000 0.8261; neighbours 2 Ti at 1.96 Å, 2 La at 2.70 Å
Volume 162.1 Å³ per formula unit, formation energy -810 kcal/mol